Relaxed crystal structures (computed, from a machine-learned potential, ±0.03 eV per atom)

RbLiCrO4
Space group P6_3 (No. 173), 14 atoms in the conventional cell
Cell: a = 5.333 Å, c = 9.158 Å
Rb ×2 at 0.0000 0.0000 0.4947
Li ×2 at 0.6667 0.3333 0.6818
Cr ×2 at 0.3333 0.6667 0.7926
O ×6 at 0.6587 0.0364 0.2355
O ×2 at 0.6667 0.3333 0.4728
Volume 112.8 Å³ per formula unit, formation energy -14.55 eV per formula unit
Same arrangement of atoms: LiSrPO4, KAlSiO4, KLiSO4, KLiBeF4

---

Li2Cr2S3O12
Space group Pbca (No. 61), 152 atoms in the conventional cell
Cell: a = 8.495 Å, b = 8.701 Å, c = 24.351 Å
Li ×8 at 0.0353 0.6465 0.2927
Li ×8 at 0.1477 0.9308 0.0086
Cr ×8 at 0.9998 0.4086 0.0666
Cr ×8 at 0.9944 0.8112 0.1766
S ×8 at 0.1482 0.9481 0.2918
S ×8 at 0.1526 0.2572 0.4436
S ×8 at 0.2047 0.1144 0.1111
O ×8 at 0.0596 0.3887 0.4617
O ×8 at 0.0854 0.0954 0.2733
O ×8 at 0.0936 0.1102 0.4678
O ×8 at 0.0751 0.8959 0.3426
O ×8 at 0.1044 0.2039 0.0742
O ×8 at 0.1188 0.8270 0.2500
O ×8 at 0.1084 0.0456 0.1543
O ×8 at 0.1539 0.2428 0.3841
O ×8 at 0.1784 0.4647 0.2982
O ×8 at 0.1709 0.7076 0.1347
O ×8 at 0.1842 0.7736 0.4643
O ×8 at 0.2239 0.0065 0.5757
Volume 225.0 Å³ per formula unit, formation energy -35.73 eV per formula unit

---

Li2CrS2O8
Space group Pbca (No. 61), 104 atoms in the conventional cell
Cell: a = 9.024 Å, b = 9.472 Å, c = 13.763 Å
Li ×8 at 0.5346 0.2257 0.3707
Li ×8 at 0.7245 0.9614 0.3728
Cr ×8 at 0.6397 0.1032 0.1229
S ×8 at 0.5716 0.0564 0.7290
S ×8 at 0.6650 0.6955 0.4871
O ×8 at 0.5023 0.6983 0.4754
O ×8 at 0.5230 0.0160 0.3413
O ×8 at 0.5325 0.4828 0.3311
O ×8 at 0.5582 0.2099 0.7245
O ×8 at 0.6884 0.7275 0.0799
O ×8 at 0.7203 0.9492 0.9956
O ×8 at 0.7275 0.0118 0.7177
O ×8 at 0.7413 0.7643 0.4059
Volume 147.0 Å³ per formula unit, formation energy -25.47 eV per formula unit

---

Li2Cr2S3O12
Space group C2/c (No. 15), 76 atoms in the conventional cell
Cell: a = 13.494 Å, b = 8.549 Å, c = 9.028 Å, β = 119.51 °
Li ×8 at 0.2266 0.9025 0.5434
Cr ×8 at 0.3831 0.7533 0.9785
S ×8 at 0.3487 0.1074 0.8246
S ×4 at 0.5000 0.5533 0.7500
O ×8 at 0.0842 0.9537 0.8919
O ×8 at 0.3153 0.1841 0.9377
O ×8 at 0.3212 0.9384 0.8116
O ×8 at 0.2816 0.1662 0.6468
O ×8 at 0.4358 0.6482 0.8061
O ×8 at 0.4684 0.1307 0.8790
Volume 226.6 Å³ per formula unit, formation energy -35.64 eV per formula unit

---

LiCrS2O8
Space group Pc (No. 7), 96 atoms in the conventional cell
Cell: a = 9.029 Å, b = 8.832 Å, c = 13.237 Å, β = 90.27 °
Li ×2 at 0.9381 0.5486 0.6210
Li ×2 at 0.5609 0.0374 0.6273
Li ×2 at 0.2306 0.2971 0.8735
Li ×2 at 0.0449 0.9753 0.3740
Cr ×2 at 0.8560 0.6439 0.8763
Cr ×2 at 0.6397 0.1432 0.8755
Cr ×2 at 0.3633 0.6417 0.6267
Cr ×2 at 0.1398 0.1452 0.6240
S ×2 at 0.9215 0.6865 0.2739
S ×2 at 0.8429 0.0639 0.5116
S ×2 at 0.6526 0.5626 0.5100
S ×2 at 0.5772 0.8137 0.7785
S ×2 at 0.4254 0.3144 0.7228
S ×2 at 0.3428 0.0628 0.9890
S ×2 at 0.1555 0.5632 0.9899
S ×2 at 0.0792 0.1866 0.2243
O ×2 at 0.0069 0.0477 0.5243
O ×2 at 0.9866 0.7576 0.6444
O ×2 at 0.9786 0.2773 0.6715
O ×2 at 0.9172 0.5182 0.2757
O ×2 at 0.8150 0.0275 0.9186
O ×2 at 0.8052 0.7784 0.9874
O ×2 at 0.7717 0.7483 0.2812
O ×2 at 0.7644 0.0136 0.5983
O ×2 at 0.7361 0.5168 0.5971
O ×2 at 0.7294 0.7505 0.7802
O ×2 at 0.6879 0.7230 0.4861
O ×2 at 0.6874 0.5257 0.9181
O ×2 at 0.5915 0.9848 0.7738
O ×2 at 0.5180 0.2193 0.1743
O ×2 at 0.5133 0.2496 0.6447
O ×2 at 0.4917 0.5460 0.5266
O ×2 at 0.5042 0.0440 0.9748
O ×2 at 0.4861 0.2359 0.3585
O ×2 at 0.4758 0.2719 0.8268
O ×2 at 0.4197 0.4805 0.7223
O ×2 at 0.3113 0.0264 0.5809
O ×2 at 0.3074 0.2236 0.0125
O ×2 at 0.2684 0.2565 0.7210
O ×2 at 0.2577 0.0234 0.9011
O ×2 at 0.2313 0.5086 0.9027
O ×2 at 0.2301 0.2479 0.2209
O ×2 at 0.1941 0.2783 0.5119
O ×2 at 0.1866 0.5262 0.5832
O ×2 at 0.0869 0.0162 0.2245
O ×2 at 0.0184 0.2194 0.3269
O ×2 at 0.0184 0.7472 0.3521
O ×2 at 0.9912 0.5479 0.9783
Volume 131.9 Å³ per formula unit, formation energy -22.58 eV per formula unit

---

LiCrS2O8
Space group P1 (No. 1), 36 atoms in the conventional cell
Cell: a = 8.132 Å, b = 8.140 Å, c = 8.729 Å, α = 90.06 °, β = 117.62 °, γ = 119.80 °
Li ×1 at 0.7112 0.3511 0.0592
Li ×1 at 0.6319 0.4349 0.3729
Li ×1 at 0.9355 0.1908 0.3732
Cr ×1 at 0.3088 0.1511 0.4662
Cr ×1 at 0.2849 0.6439 0.9283
Cr ×1 at 0.6940 0.8460 0.5491
S ×1 at 0.7938 0.7550 0.2519
S ×1 at 0.4881 0.0317 0.2512
S ×1 at 0.2183 0.4589 0.2547
S ×1 at 0.7947 0.5414 0.7518
S ×1 at 0.4984 0.9570 0.7561
S ×1 at 0.2070 0.2514 0.7523
O ×1 at 0.4050 0.2984 0.9146
O ×1 at 0.8067 0.4998 0.9128
O ×1 at 0.9719 0.9707 0.3122
O ×1 at 0.6269 0.0967 0.9302
O ×1 at 0.7356 0.7113 0.3948
O ×1 at 0.8636 0.6304 0.2336
O ×1 at 0.6037 0.2314 0.2395
O ×1 at 0.3384 0.0012 0.3128
O ×1 at 0.0052 0.3618 0.2401
O ×1 at 0.7194 0.6756 0.7044
O ×1 at 0.6328 0.3539 0.5922
O ×1 at 0.3232 0.9839 0.6190
O ×1 at 0.6733 0.0133 0.3873
O ×1 at 0.3733 0.6520 0.3970
O ×1 at 0.3097 0.3330 0.3054
O ×1 at 0.0084 0.6277 0.7612
O ×1 at 0.6461 0.9795 0.6927
O ×1 at 0.3745 0.7503 0.7595
O ×1 at 0.1337 0.3818 0.7646
O ×1 at 0.2409 0.2815 0.5949
O ×1 at 0.3586 0.8824 0.0785
O ×1 at 0.0205 0.0439 0.6982
O ×1 at 0.1979 0.4863 0.0832
O ×1 at 0.5982 0.7201 0.0851
Volume 141.2 Å³ per formula unit, formation energy -22.43 eV per formula unit


Li2Cr2S3O12
Space group Pbcn (No. 60), 76 atoms in the conventional cell
Cell: a = 13.044 Å, b = 8.462 Å, c = 8.591 Å
Li ×8 at 0.1844 0.7280 0.2805
Cr ×8 at 0.1083 0.7489 0.9599
S ×4 at 0.0000 0.9538 0.2500
S ×8 at 0.1486 0.5991 0.6078
O ×8 at 0.0425 0.6381 0.5808
O ×8 at 0.0557 0.0476 0.3630
O ×8 at 0.0759 0.8500 0.1727
O ×8 at 0.1625 0.5754 0.1124
O ×8 at 0.1837 0.6618 0.7609
O ×8 at 0.2150 0.3361 0.9858
Volume 237.0 Å³ per formula unit, formation energy -35.60 eV per formula unit

---

LiCrTiSO8
Space group P1 (No. 1), 36 atoms in the conventional cell
Cell: a = 8.421 Å, b = 8.510 Å, c = 8.856 Å, α = 90.26 °, β = 116.68 °, γ = 119.60 °
Li ×1 at 0.0650 0.8472 0.6505
Li ×1 at 0.8133 0.2146 0.6243
Li ×1 at 0.6658 0.8475 0.5551
Ti ×1 at 0.2936 0.1438 0.4259
Ti ×1 at 0.7172 0.3668 0.0753
Ti ×1 at 0.2745 0.6366 0.9257
Cr ×1 at 0.7805 0.7511 0.2594
Cr ×1 at 0.1997 0.4571 0.2556
Cr ×1 at 0.7730 0.5239 0.7344
S ×1 at 0.4954 0.0299 0.2456
S ×1 at 0.4931 0.9688 0.7498
S ×1 at 0.2382 0.2683 0.7504
O ×1 at 0.4249 0.3342 0.9267
O ×1 at 0.8106 0.4817 0.9369
O ×1 at 0.0135 0.9731 0.3118
O ×1 at 0.5772 0.1067 0.9090
O ×1 at 0.7696 0.7452 0.4370
O ×1 at 0.8304 0.5794 0.2330
O ×1 at 0.5738 0.2107 0.2067
O ×1 at 0.3317 0.9946 0.2883
O ×1 at 0.9488 0.3349 0.2104
O ×1 at 0.7088 0.6734 0.7064
O ×1 at 0.6255 0.3096 0.5860
O ×1 at 0.3122 0.9691 0.6021
O ×1 at 0.6701 0.0323 0.3945
O ×1 at 0.3556 0.6587 0.3976
O ×1 at 0.3048 0.3166 0.3093
O ×1 at 0.0359 0.6398 0.7681
O ×1 at 0.6570 0.0123 0.7087
O ×1 at 0.4026 0.7799 0.7733
O ×1 at 0.1549 0.3897 0.7460
O ×1 at 0.3030 0.2946 0.6179
O ×1 at 0.3874 0.8777 0.0869
O ×1 at 0.0682 0.0736 0.7093
O ×1 at 0.1953 0.4982 0.0546
O ×1 at 0.5761 0.7079 0.0678
Volume 157.2 Å³ per formula unit, formation energy -25.41 eV per formula unit